Crystal structures (calculated, ±1.2 kcal/mol per atom)

### TmIn
Space group Pm-3m (No. 221), 2 atoms in the conventional cell
Cell: a = 3.679 Å
Tm ×1 at 0.0000 0.0000 0.0000; neighbours 8 In at 3.19 Å, 6 Tm at 3.68 Å
In ×1 at 0.5000 0.5000 0.5000; neighbours 8 Tm at 3.19 Å
Volume 49.8 Å³ per formula unit, formation energy -26 kcal/mol

### LiCu2F7
Space group P-1 (No. 2), 40 atoms in the conventional cell
Cell: a = 5.709 Å, b = 6.193 Å, c = 14.469 Å, α = 80.48 °, β = 82.91 °, γ = 88.93 °
Li ×2 at 0.4049 0.9901 0.4106; neighbours 5 F at 1.87–2.02 Å
Li ×2 at 0.8323 0.4656 0.0774; neighbours 4 F at 1.81–1.96 Å
Cu ×2 at 0.3465 0.1186 0.0620; neighbours 6 F at 1.79–2.02 Å
Cu ×2 at 0.5192 0.4827 0.6837; neighbours 4 F at 1.73–1.79 Å
Cu ×2 at 0.8895 0.6805 0.4440; neighbours 6 F at 1.79–1.94 Å
Cu ×2 at 0.9650 0.1804 0.8048; neighbours 5 F at 1.74–2.25 Å
F ×2 at 0.4327 0.1192 0.9328; neighbours 2 Cu at 1.87–1.92 Å
F ×2 at 0.0657 0.1764 0.6855; neighbours 2 Cu at 1.75–1.92 Å
F ×2 at 0.8690 0.5371 0.5704; neighbours 2 Cu at 1.89–1.93 Å
F ×2 at 0.7022 0.4500 0.7732; neighbours 2 Cu at 1.75–2.25 Å
F ×2 at 0.2151 0.0506 0.1932; neighbours 2 Cu at 1.77–1.93 Å
F ×2 at 0.3304 0.5165 0.5926; neighbours 2 Cu at 1.79–1.94 Å
F ×2 at 0.4679 0.7983 0.3132; neighbours 1 Cu at 1.73 Å, 1 Li at 1.98 Å
F ×2 at 0.8909 0.1247 0.9281; neighbours 2 Cu at 1.76–2.02 Å
F ×2 at 0.1274 0.3360 0.0397; neighbours 1 Cu at 1.84 Å, 2 Li at 1.91 Å
F ×2 at 0.6492 0.8580 0.4757; neighbours 1 Cu at 1.80 Å, 2 Li at 1.88–2.02 Å
F ×2 at 0.5722 0.2994 0.0803; neighbours 1 Cu at 1.79 Å, 1 Li at 1.81 Å
F ×2 at 0.5022 0.7625 0.6853; neighbours 1 Cu at 1.74 Å, 1 Li at 1.92 Å
F ×2 at 0.1208 0.8505 0.4646; neighbours 1 Cu at 1.79 Å, 1 Li at 1.87 Å
F ×2 at 0.1541 0.3926 0.8122; neighbours 1 Cu at 1.74 Å, 1 Li at 1.96 Å
Volume 125.2 Å³ per formula unit, formation energy -390 kcal/mol

### Sb3IO4
Space group P2_1/c (No. 14), 64 atoms in the conventional cell
Cell: a = 18.122 Å, b = 4.504 Å, c = 18.740 Å, β = 121.05 °
Sb ×4 at 0.5163 0.3344 0.6739; neighbours 3 O at 1.97–2.07 Å, 1 I at 3.33 Å
Sb ×4 at 0.8195 0.8315 0.5448; neighbours 3 O at 1.97–2.03 Å
Sb ×4 at 0.8965 0.1298 0.9516; neighbours 4 O at 1.95–2.27 Å
Sb ×4 at 0.6805 0.8217 0.7246; neighbours 3 O at 1.97–2.04 Å
Sb ×4 at 0.6027 0.3626 0.5537; neighbours 4 O at 1.95–2.27 Å
Sb ×4 at 0.9835 0.3440 0.6581; neighbours 3 O at 1.97–2.08 Å, 1 I at 3.33 Å
I ×4 at 0.8398 0.2471 0.7246; neighbours 1 Sb at 3.33 Å
I ×4 at 0.6608 0.2318 0.8836; neighbours 1 Sb at 3.33 Å
O ×4 at 0.6327 0.2363 0.6832; neighbours 3 Sb at 2.04–2.27 Å
O ×4 at 0.1450 0.2445 0.5367; neighbours 2 Sb at 1.95–1.97 Å
O ×4 at 0.0101 0.3754 0.5645; neighbours 3 Sb at 2.05–2.19 Å
O ×4 at 0.6469 0.7434 0.6083; neighbours 2 Sb at 1.95–1.97 Å
O ×4 at 0.5623 0.7411 0.7008; neighbours 2 Sb at 1.97–1.98 Å
O ×4 at 0.5107 0.8717 0.9463; neighbours 3 Sb at 2.05–2.19 Å
O ×4 at 0.8665 0.2474 0.5515; neighbours 3 Sb at 2.03–2.27 Å
O ×4 at 0.0626 0.2510 0.8607; neighbours 2 Sb at 1.97 Å
Volume 163.8 Å³ per formula unit, formation energy -241 kcal/mol

### H4B5NO10
Space group P2_1/c (No. 14), 80 atoms in the conventional cell
Cell: a = 9.374 Å, b = 7.436 Å, c = 12.599 Å, β = 102.12 °
B ×4 at 0.5861 0.3223 0.5877; neighbours 3 O at 1.36 Å
B ×4 at 0.7822 0.4944 0.5477; neighbours 3 O at 1.35–1.38 Å
B ×4 at 0.7860 0.3969 0.7293; neighbours 3 O at 1.35–1.38 Å
B ×4 at 0.6399 0.6487 0.9037; neighbours 3 O at 1.35–1.42 Å
B ×4 at 0.8320 0.4114 0.9344; neighbours 3 O at 1.35–1.38 Å
H ×4 at 0.9609 0.0440 0.7634; neighbours 1 O at 0.97 Å
H ×4 at 0.7959 0.0077 0.7208; neighbours 1 O at 0.97 Å
H ×4 at 0.9080 0.3642 0.0881; neighbours 1 O at 0.99 Å
H ×4 at 0.9243 0.6585 0.4991; neighbours 1 O at 0.97 Å
N ×4 at 0.3727 0.3436 0.7494; neighbours 1 O at 1.31 Å
O ×4 at 0.4598 0.2311 0.5502; neighbours 2 B at 1.35 Å
O ×4 at 0.6511 0.4065 0.5136; neighbours 2 B at 1.37 Å
O ×4 at 0.8337 0.5933 0.4742; neighbours 1 H at 0.97 Å, 1 B at 1.35 Å
O ×4 at 0.6495 0.3242 0.6959; neighbours 2 B at 1.37 Å
O ×4 at 0.8527 0.4837 0.6556; neighbours 2 B at 1.38 Å
O ×4 at 0.6644 0.6902 0.7992; neighbours 1 N at 1.31 Å, 1 B at 1.42 Å
O ×4 at 0.8591 0.3940 0.8337; neighbours 2 B at 1.35 Å
O ×4 at 0.7200 0.5136 0.9578; neighbours 2 B at 1.35–1.38 Å
O ×4 at 0.9234 0.3251 0.0165; neighbours 1 H at 0.99 Å, 1 B at 1.36 Å
O ×4 at 0.8766 0.0802 0.7091; neighbours 2 H at 0.97 Å
Volume 214.7 Å³ per formula unit, formation energy -840 kcal/mol

### Li4Mn3Cr3O12
Space group F222 (No. 22), 88 atoms in the conventional cell
Cell: a = 5.543 Å, b = 8.602 Å, c = 16.711 Å
Li ×8 at 0.7500 0.2500 0.5794; neighbours 6 O at 1.93–2.40 Å
Li ×8 at 0.5000 0.0000 0.6697; neighbours 6 O at 1.95–2.34 Å
Mn ×4 at 0.2500 0.2500 0.2500; neighbours 6 O at 1.88–2.04 Å
Mn ×8 at 0.7500 0.2500 0.4150; neighbours 6 O at 1.90–1.99 Å
Cr ×8 at 0.5000 0.5000 0.6643; neighbours 6 O at 1.96–2.01 Å
Cr ×4 at 0.5000 0.0000 0.5000; neighbours 6 O at 1.95–1.98 Å
O ×8 at 0.2500 0.9690 0.7500; neighbours 1 Mn at 1.88 Å, 2 Li at 1.95 Å, 2 Cr at 2.01 Å
O ×16 at 0.7410 0.0289 0.4140; neighbours 1 Mn at 1.90 Å, 2 Li at 1.95–2.40 Å, 2 Cr at 1.96–1.98 Å
O ×16 at 0.4978 0.2712 0.3392; neighbours 2 Mn at 1.90–2.04 Å, 2 Li at 1.94–2.34 Å, 1 Cr at 1.97 Å
O ×8 at 0.5000 0.7736 0.5000; neighbours 2 Li at 1.93 Å, 1 Cr at 1.95 Å, 2 Mn at 1.99 Å
Volume 199.2 Å³ per formula unit, formation energy -1102 kcal/mol

### Bi4Br2O5
Space group P2_1 (No. 4), 44 atoms in the conventional cell
Cell: a = 10.768 Å, b = 5.598 Å, c = 14.433 Å, β = 97.38 °
Bi ×2 at 0.2067 0.7628 0.6519; neighbours 3 O at 2.07–2.11 Å, 3 Br at 3.31–3.50 Å
Bi ×2 at 0.3501 0.2666 0.8054; neighbours 3 O at 2.09–2.10 Å, 4 Br at 3.30–3.54 Å
Bi ×2 at 0.2639 0.7228 0.3848; neighbours 5 O at 2.16–2.64 Å, 2 Br at 3.10–3.54 Å
Bi ×2 at 0.4023 0.1659 0.5467; neighbours 6 O at 2.16–2.70 Å, 1 Br at 3.22 Å
Bi ×2 at 0.5636 0.6913 0.7197; neighbours 6 O at 2.15–2.62 Å, 1 Br at 3.30 Å
Bi ×2 at 0.7200 0.2487 0.8729; neighbours 5 O at 2.15–2.67 Å, 3 Br at 3.11–3.52 Å
Bi ×2 at 0.9209 0.7605 0.0436; neighbours 4 O at 2.23–2.24 Å, 4 Br at 3.33–3.46 Å
Bi ×2 at 0.0919 0.2586 0.2069; neighbours 4 O at 2.19–2.28 Å, 4 Br at 3.38–3.42 Å
Br ×2 at 0.2171 0.7629 0.8820; neighbours 7 Bi at 3.31–3.52 Å
Br ×2 at 0.3897 0.2818 0.0529; neighbours 5 Bi at 3.11–3.54 Å
Br ×2 at 0.0492 0.2621 0.7240; neighbours 7 Bi at 3.30–3.54 Å
Br ×2 at 0.1242 0.2773 0.4459; neighbours 3 Bi at 3.10–3.42 Å
O ×2 at 0.3051 0.8058 0.5368; neighbours 3 Bi at 2.10–2.27 Å
O ×2 at 0.3437 0.5120 0.6946; neighbours 3 Bi at 2.07–2.56 Å
O ×2 at 0.3462 0.0157 0.6974; neighbours 3 Bi at 2.09–2.48 Å
O ×2 at 0.5388 0.3138 0.7910; neighbours 3 Bi at 2.09–2.38 Å
O ×2 at 0.5810 0.4870 0.5959; neighbours 4 Bi at 2.15–2.66 Å
O ×2 at 0.5772 0.9850 0.5909; neighbours 4 Bi at 2.16–2.70 Å
O ×2 at 0.0765 0.5013 0.0793; neighbours 4 Bi at 2.23–2.61 Å
O ×2 at 0.0783 0.0200 0.0799; neighbours 4 Bi at 2.24–2.67 Å
O ×2 at 0.7464 0.9962 0.7647; neighbours 4 Bi at 2.15–2.62 Å
O ×2 at 0.2492 0.0100 0.2388; neighbours 4 Bi at 2.20–2.64 Å
Volume 215.7 Å³ per formula unit, formation energy -301 kcal/mol

### PrPd2
Space group I4/mmm (No. 139), 6 atoms in the conventional cell
Cell: a = 3.887 Å, c = 8.746 Å
Pr ×2 at 0.0000 0.0000 0.0000; neighbours 8 Pd at 2.93 Å, 4 Pr at 3.89 Å
Pd ×4 at 0.0000 0.5000 0.2500; neighbours 4 Pd at 2.75 Å, 4 Pr at 2.93 Å
Volume 66.1 Å³ per formula unit, formation energy -39 kcal/mol

### PbTiO3
Space group P4mm (No. 99), 5 atoms in the conventional cell
Cell: a = 3.880 Å, c = 4.183 Å
Ti ×1 at 0.0000 0.0000 0.5801; neighbours 6 O at 1.75–2.43 Å
Pb ×1 at 0.5000 0.5000 0.1256; neighbours 8 O at 2.47–2.79 Å
O ×2 at 0.5000 0.0000 0.4927; neighbours 2 Ti at 1.97 Å, 2 Pb at 2.47 Å
O ×1 at 0.0000 0.0000 0.9991; neighbours 2 Ti at 1.75–2.43 Å, 4 Pb at 2.79 Å
Volume 63.0 Å³ per formula unit, formation energy -285 kcal/mol